## Crystal structures (computed, ±0.7 kcal/mol per atom)

CaY2O4
Space group Cmcm (No. 63), 28 atoms in the conventional cell
Cell: a = 3.291 Å, b = 10.961 Å, c = 10.839 Å
Ca ×4 at 0.5000 0.1124 0.2500; neighbours 8 O at 2.29–2.98 Å
Y ×8 at 0.5000 0.3677 0.4257; neighbours 6 O at 2.19–2.34 Å
O ×4 at 0.5000 0.0000 0.0000; neighbours 4 Y at 2.34 Å, 2 Ca at 2.98 Å
O ×8 at 0.5000 0.2675 0.6133; neighbours 3 Y at 2.25–2.31 Å, 2 Ca at 2.58 Å
O ×4 at 0.5000 0.4667 0.2500; neighbours 2 Y at 2.19 Å, 2 Ca at 2.29 Å
Volume 97.8 Å³ per formula unit, formation energy -600 kcal/mol

---

CaZnO3
Space group Pm-3m (No. 221), 5 atoms in the conventional cell
Cell: a = 3.847 Å
Ca ×1 at 0.0000 0.0000 0.0000; neighbours 12 O at 2.72 Å
Zn ×1 at 0.5000 0.5000 0.5000; neighbours 6 O at 1.92 Å
O ×3 at 0.5000 0.5000 0.0000; neighbours 2 Zn at 1.92 Å, 4 Ca at 2.72 Å
Volume 56.9 Å³ per formula unit, formation energy -174 kcal/mol

---

## Crystal structures (±0.03 eV per atom)

CaZn2O8
Space group P2_1/c (No. 14), 22 atoms in the conventional cell
Cell: a = 6.900 Å, b = 8.194 Å, c = 5.079 Å, β = 108.37 °
Ca ×2 at 0.5000 0.5000 0.5000; neighbours 8 O at 2.31–2.54 Å
Zn ×4 at 0.9357 0.6230 0.1944; neighbours 5 O at 1.94–2.21 Å
O ×4 at 0.6353 0.5945 0.1663; neighbours 1 O at 1.33 Å, 1 Zn at 2.05 Å, 1 Ca at 2.31 Å
O ×4 at 0.1465 0.4513 0.2463; neighbours 1 O at 1.52 Å, 2 Zn at 1.98–2.21 Å, 1 Ca at 2.41 Å
O ×4 at 0.9842 0.6501 0.6258; neighbours 1 O at 1.52 Å, 2 Zn at 1.94–2.12 Å
O ×4 at 0.4974 0.7920 0.6676; neighbours 1 O at 1.33 Å, 2 Ca at 2.40–2.54 Å
Volume 136.3 Å³ per formula unit, formation energy -10.67 eV per formula unit

---

CaZnO2
Space group P3m1 (No. 156), 4 atoms in the conventional cell
Cell: a = 3.525 Å, c = 5.415 Å
Ca ×1 at 0.3333 0.6667 0.5056; neighbours 5 O at 2.15–3.13 Å
Zn ×1 at 0.6667 0.3333 0.9910; neighbours 4 O at 1.94–2.10 Å
O ×1 at 0.3333 0.6667 0.0839; neighbours 3 Zn at 2.10 Å, 2 Ca at 2.28–3.13 Å
O ×1 at 0.6667 0.3333 0.6335; neighbours 1 Zn at 1.94 Å, 3 Ca at 2.15 Å
Volume 58.3 Å³ per formula unit, formation energy -9.41 eV per formula unit

---

CaZrO3
Space group Pbam (No. 55), 40 atoms in the conventional cell
Cell: a = 5.733 Å, b = 11.315 Å, c = 7.997 Å
Ca ×4 at 0.7547 0.8628 0.0000; neighbours 7 O at 2.32–3.01 Å
Ca ×4 at 0.7511 0.8872 0.5000; neighbours 7 O at 2.32–2.98 Å
Zr ×8 at 0.7511 0.6250 0.2500; neighbours 6 O at 2.08–2.10 Å
O ×4 at 0.5000 0.5000 0.3139; neighbours 2 Zr at 2.08 Å, 2 Ca at 2.42 Å
O ×4 at 0.5000 0.0000 0.3149; neighbours 2 Zr at 2.08 Å, 2 Ca at 2.43 Å
O ×8 at 0.5026 0.7509 0.1857; neighbours 2 Zr at 2.08 Å, 2 Ca at 2.43 Å
O ×4 at 0.7525 0.0675 0.0000; neighbours 2 Zr at 2.10 Å, 3 Ca at 2.32–3.01 Å
O ×4 at 0.7506 0.1825 0.5000; neighbours 2 Zr at 2.10 Å, 3 Ca at 2.32–2.98 Å
Volume 64.8 Å³ per formula unit, formation energy -18.16 eV per formula unit

---

CaZrO3
Space group R-3 (No. 148), 30 atoms in the conventional cell
Cell: a = 5.560 Å, c = 15.168 Å
Ca ×6 at 0.3333 0.6667 0.3052; neighbours 6 O at 2.31–2.43 Å
Zr ×6 at 0.6667 0.3333 0.1842; neighbours 6 O at 2.04–2.18 Å
O ×18 at 0.3119 0.2762 0.2435; neighbours 2 Zr at 2.04–2.18 Å, 2 Ca at 2.31–2.43 Å
Volume 67.7 Å³ per formula unit, formation energy -18.20 eV per formula unit